## Isostructural NdQ4P12, Q = Fe, Ru and Os, Im-3 (No. 204) (calculated, ±0.05 eV/atom)

compound  a (Å)  formation energy (eV/atom)
NdFe4P12  7.775  -0.612
NdRu4P12  8.023  -0.721
NdOs4P12  8.057  -0.649

* * *

## NdP5O14 polymorphs (±3 kcal/mol)

A) P2_1/c, 253.5 Å³ per formula unit, energy above the lowest 0.0 kcal/mol; a = 8.723 Å, b = 8.959 Å, c = 12.977 Å, β = 90.8 °
   Nd: 8 O at 2.39–2.50 Å
   P: 4 O at 1.46–1.62 Å
   O: 1 to 2 P at 1.46–1.62 Å, 0 to 1 Nd at 2.39–2.50 Å
B) Pmna, 256.1 Å³ per formula unit, energy above the lowest 0.4 kcal/mol; a = 13.026 Å, b = 8.758 Å, c = 8.979 Å
   Nd: 8 O at 2.39–2.50 Å
   P: 4 O at 1.46–1.61 Å
   O: 1 to 2 P at 1.46–1.61 Å, 0 to 1 Nd at 2.39–2.50 Å

* * *

## Relaxed crystal structures (±0.07 eV per atom)

### Rb3Nd2N9O27
Space group P4_332 (No. 212), 164 atoms in the conventional cell
Cell: a = 13.648 Å
Rb ×12 at 0.8750 0.8057 0.5557; neighbours 10 O at 2.90–3.25 Å
Nd ×8 at 0.4442 0.5558 0.0558; neighbours 12 O at 2.54–2.69 Å
N ×12 at 0.7339 0.8750 0.9839; neighbours 3 O at 1.24–1.27 Å
N ×24 at 0.0775 0.8599 0.0933; neighbours 3 O at 1.23–1.26 Å
O ×24 at 0.8451 0.6326 0.6752; neighbours 1 N at 1.23 Å, 2 Rb at 2.90–2.97 Å
O ×24 at 0.9279 0.2451 0.8250; neighbours 1 N at 1.26 Å, 1 Nd at 2.54 Å, 1 Rb at 3.25 Å
O ×24 at 0.4549 0.8997 0.4356; neighbours 1 N at 1.26 Å, 1 Nd at 2.54 Å, 1 Rb at 3.01 Å
O ×24 at 0.2440 0.4037 0.5992; neighbours 1 N at 1.24 Å, 1 Nd at 2.69 Å, 1 Rb at 3.05 Å
O ×12 at 0.3750 0.4501 0.2001; neighbours 1 N at 1.27 Å, 2 Nd at 2.62 Å
Volume 635.5 Å³ per formula unit, formation energy -43.24 eV per formula unit
Same arrangement of atoms: Rb3Pr2N9O27, K3Pr2N9O27, K3Nd2N9O27, K3Bi2N9O27

### KHoC2O6
Space group C2/c (No. 15), 40 atoms in the conventional cell
Cell: a = 8.356 Å, b = 9.512 Å, c = 6.860 Å, β = 110.49 °
K ×4 at 0.0000 0.8760 0.2500; neighbours 10 O at 2.76–3.19 Å
Ho ×4 at 0.0000 0.4041 0.2500; neighbours 8 O at 2.26–2.46 Å
C ×8 at 0.2319 0.3772 0.7570; neighbours 3 O at 1.26–1.30 Å
O ×8 at 0.8279 0.2287 0.2805; neighbours 1 C at 1.26 Å, 1 Ho at 2.26 Å, 2 K at 3.02–3.19 Å
O ×8 at 0.2690 0.5185 0.3826; neighbours 1 C at 1.28 Å, 1 Ho at 2.37 Å, 2 K at 2.76 Å
O ×8 at 0.0844 0.6169 0.1063; neighbours 1 C at 1.30 Å, 2 Ho at 2.30–2.46 Å, 1 K at 2.83 Å
Volume 127.7 Å³ per formula unit, formation energy -24.00 eV per formula unit

### KMg6Sn
Space group Pm (No. 6), 8 atoms in the conventional cell
Cell: a = 6.364 Å, b = 5.039 Å, c = 6.822 Å, β = 106.50 °
K ×1 at 0.6357 0.0000 0.4106; neighbours 2 Sn at 3.25–3.50 Å, 11 Mg at 3.37–3.65 Å, 2 K at 5.04 Å
Mg ×1 at 0.1676 0.0000 0.7975; neighbours 8 Mg at 3.07–3.47 Å, 1 Sn at 3.16 Å, 1 K at 3.65 Å
Mg ×1 at 0.6697 0.0000 0.9124; neighbours 1 Sn at 3.02 Å, 6 Mg at 3.07–3.47 Å, 2 K at 3.37–3.47 Å
Mg ×1 at 0.3436 0.5000 0.0825; neighbours 6 Mg at 3.18–3.40 Å, 2 Sn at 3.28 Å, 2 K at 3.53 Å
Mg ×1 at 0.8650 0.5000 0.2111; neighbours 2 Sn at 2.92 Å, 6 Mg at 3.18–3.42 Å, 2 K at 3.38 Å
Mg ×1 at 0.3368 0.5000 0.6071; neighbours 6 Mg at 3.16–3.42 Å, 2 K at 3.63 Å
Mg ×1 at 0.8771 0.5000 0.7386; neighbours 8 Mg at 3.08–3.30 Å, 2 K at 3.43 Å
Sn ×1 at 0.1045 0.0000 0.2401; neighbours 6 Mg at 2.92–3.28 Å, 2 K at 3.25–3.50 Å
Volume 209.8 Å³ per formula unit, formation energy 0.63 eV per formula unit

### Li3Pu
Space group Fm-3m (No. 225), 16 atoms in the conventional cell
Cell: a = 7.275 Å
Li ×8 at 0.2500 0.7500 0.7500; neighbours 4 Pu at 3.15 Å, 4 Li at 3.15 Å
Li ×4 at 0.0000 0.5000 0.0000; neighbours 8 Li at 3.15 Å, 6 Pu at 3.64 Å
Pu ×4 at 0.5000 0.5000 0.0000; neighbours 14 Li at 3.15–3.64 Å
Volume 96.2 Å³ per formula unit, formation energy 1.32 eV per formula unit
Same arrangement of atoms: Mg3Yb, WSb3, Mg3U, NaHg3

### Ni3Zn
Space group I4/mmm (No. 139), 8 atoms in the conventional cell
Cell: a = 3.589 Å, c = 6.958 Å
Zn ×2 at 0.0000 0.0000 0.0000; neighbours 12 Ni at 2.50–2.54 Å
Ni ×4 at 0.0000 0.5000 0.2500; neighbours 8 Ni at 2.50–2.54 Å, 4 Zn at 2.50 Å
Ni ×2 at 0.0000 0.0000 0.5000; neighbours 8 Ni at 2.50 Å, 4 Zn at 2.54 Å
Volume 44.8 Å³ per formula unit, formation energy -0.51 eV per formula unit
Same arrangement of atoms: Pr3Dy, Rb3Pm, Yb3U, MgPd3

### CuLaS2
Space group P2_1/c (No. 14), 16 atoms in the conventional cell
Cell: a = 6.586 Å, b = 7.275 Å, c = 6.877 Å, β = 98.54 °
La ×4 at 0.6916 0.0529 0.8021; neighbours 7 S at 2.86–3.07 Å
Cu ×4 at 0.0794 0.3404 0.0586; neighbours 4 S at 2.34–2.49 Å
S ×4 at 0.4118 0.2729 0.9991; neighbours 1 Cu at 2.34 Å, 4 La at 2.86–2.92 Å
S ×4 at 0.0889 0.8861 0.7764; neighbours 3 Cu at 2.37–2.49 Å, 3 La at 2.91–3.07 Å
Volume 81.5 Å³ per formula unit, formation energy -6.86 eV per formula unit

### Cs2NbF6
Space group P-3m1 (No. 164), 9 atoms in the conventional cell
Cell: a = 6.352 Å, c = 4.811 Å
Cs ×2 at 0.6667 0.3333 0.8017; neighbours 12 F at 3.06–3.21 Å
Nb ×1 at 0.0000 0.0000 0.5000; neighbours 6 F at 1.98 Å
F ×6 at 0.8464 0.1536 0.2867; neighbours 1 Nb at 1.98 Å, 4 Cs at 3.06–3.21 Å
Volume 168.1 Å³ per formula unit, formation energy -28.86 eV per formula unit
Same arrangement of atoms: Rb2IrF6, Cs2PtF6, Rb2PtF6, Rb2ReF6

### Li2Co2Si3O9
Space group P2_1/c (No. 14), 64 atoms in the conventional cell
Cell: a = 10.269 Å, b = 6.945 Å, c = 11.804 Å, β = 109.74 °
Li ×4 at 0.9540 0.0809 0.8823; neighbours 4 O at 1.97–2.42 Å
Li ×4 at 0.5805 0.9230 0.8130; neighbours 3 O at 1.86–2.13 Å
Co ×4 at 0.9518 0.1099 0.5824; neighbours 4 O at 1.94–2.01 Å
Co ×4 at 0.5632 0.3427 0.9459; neighbours 4 O at 1.92–2.01 Å
Si ×4 at 0.7754 0.4695 0.5587; neighbours 4 O at 1.61–1.64 Å
Si ×4 at 0.7648 0.8643 0.6551; neighbours 4 O at 1.60–1.66 Å
Si ×4 at 0.7355 0.5189 0.7966; neighbours 4 O at 1.59–1.67 Å
O ×4 at 0.9106 0.3782 0.5389; neighbours 1 Si at 1.61 Å, 1 Co at 1.94 Å, 2 Li at 1.98–2.06 Å
O ×4 at 0.8900 0.0111 0.7103; neighbours 1 Si at 1.60 Å, 1 Co at 1.95 Å, 1 Li at 1.97 Å
O ×4 at 0.8715 0.4914 0.9137; neighbours 1 Si at 1.61 Å, 2 Co at 1.98–2.01 Å
O ×4 at 0.8127 0.7002 0.5769; neighbours 2 Si at 1.64 Å, 1 Li at 2.42 Å
O ×4 at 0.7592 0.4040 0.6853; neighbours 2 Si at 1.62 Å
O ×4 at 0.7248 0.7532 0.7632; neighbours 2 Si at 1.66 Å, 1 Li at 2.13 Å
O ×4 at 0.6352 0.4203 0.4506; neighbours 1 Si at 1.61 Å, 1 Li at 1.88 Å, 1 Co at 1.96 Å
O ×4 at 0.6220 0.9598 0.5735; neighbours 1 Si at 1.60 Å, 2 Co at 1.97–2.01 Å
O ×4 at 0.5910 0.4548 0.8067; neighbours 1 Si at 1.59 Å, 1 Li at 1.86 Å, 1 Co at 1.92 Å
Volume 198.1 Å³ per formula unit, formation energy -40.27 eV per formula unit

* * *

## RbNdP4O12 polymorphs (±7 meV/atom)

A) Cc, 286.3 Å³ per formula unit, energy above the lowest 10 meV/atom; a = 15.095 Å, b = 21.315 Å, c = 13.075 Å, β = 125.2 °
   Rb: 12 O at 2.95–3.72 Å
   Nd: 8 O at 2.38–2.52 Å
   P: 4 O at 1.47–1.62 Å
   O: 1 to 2 P at 1.47–1.62 Å, 0 to 2 Rb at 2.95–3.72 Å, 0 to 1 Nd at 2.38–2.52 Å

B) C2/c, 244.9 Å³ per formula unit, energy above the lowest 4 meV/atom; a = 7.829 Å, b = 12.628 Å, c = 10.605 Å, β = 110.9 °
   Rb: 12 O at 2.85–3.69 Å
   Nd: 8 O at 2.42–2.45 Å
   P: 4 O at 1.48–1.60 Å
   O: 1 to 2 P at 1.48–1.60 Å, 0 to 1 Nd at 2.42–2.45 Å, 0 to 2 Rb at 2.85–3.69 Å

C) P2_1/c, 247.2 Å³ per formula unit, energy above the lowest 0 meV/atom; a = 10.429 Å, b = 9.032 Å, c = 12.855 Å, β = 125.2 °
   Rb: 11 O at 2.88–3.56 Å
   Nd: 8 O at 2.36–2.49 Å
   P: 4 O at 1.48–1.60 Å
   O: 1 to 2 P at 1.48–1.60 Å, 0 to 2 Rb at 2.88–3.56 Å, 0 to 1 Nd at 2.36–2.49 Å

* * *

## Isostructural Rb2RNdCl6, R = Cu, Ag and Au, Fm-3m (No. 225) (±0.7 kcal/mol per atom)

compound	a (Å)	volume per formula unit (Å³)	R–Cl distance (Å)	energy of formation (kcal/mol)
Rb2CuNdCl6	10.396	280.9	2.52	-485
Rb2AgNdCl6	10.707	306.9	2.68	-483
Rb2AuNdCl6	10.720	308.0	2.68	-439

* * *

## Rb3NdF6 polymorphs (±1.5 kcal/mol)

1) I4/mmm, 248.2 Å³ per formula unit, energy above the lowest 9.0 kcal/mol
   Rb: 8 F at 2.76–3.59 Å
   Rb: 2 F at 2.54 Å
   Nd: 6 F at 2.24–2.28 Å
   F: 1 Nd at 2.24 Å, 2 Rb at 2.76 Å
   F: 1 Nd at 2.28 Å, 5 Rb at 2.54–3.59 Å
2) Fm-3m, 227.9 Å³ per formula unit, energy above the lowest 0.0 kcal/mol
   Rb: 12 F at 3.43 Å
   Rb: 6 F at 2.61 Å
   Nd: 6 F at 2.24 Å
   F: 1 Nd at 2.24 Å, 5 Rb at 2.61–3.43 Å

* * *

## Rb2MgNd2W4O16 polymorphs (±4 kcal/mol)

a) C2, 340.3 Å³ per formula unit, energy above the lowest 8.7 kcal/mol; a = 10.858 Å, b = 10.891 Å, c = 7.462 Å, β = 129.5 °
   Rb: 10 to 12 O at 2.64–3.68 Å
   Nd: 8 O at 2.33–2.80 Å
   Mg: 4 O at 1.89–1.99 Å
   W: 6 O at 1.80–2.24 Å
   O: 0 to 1 Mg at 1.89–1.99 Å, 1 to 2 W at 1.80–2.24 Å, 0 to 2 Nd at 2.33–2.80 Å, 1 to 2 Rb at 2.64–3.68 Å
b) C2, 329.4 Å³ per formula unit, energy above the lowest 4.5 kcal/mol; a = 10.517 Å, b = 11.280 Å, c = 7.375 Å, β = 131.2 °
   Rb: 12 O at 2.66–3.67 Å
   Nd: 8 O at 2.32–2.69 Å
   Mg: 6 O at 2.02–2.46 Å
   W: 6 O at 1.84–2.17 Å
   O: 1 to 2 W at 1.84–2.17 Å, 0 to 2 Nd at 2.32–2.69 Å, 1 to 2 Rb at 2.66–3.67 Å, 0 to 1 Mg at 2.02–2.46 Å
c) P1, 348.8 Å³ per formula unit, energy above the lowest 31.7 kcal/mol; a = 7.384 Å, b = 7.425 Å, c = 8.252 Å, α = 63.6 °, β = 86.8 °, γ = 61.5 °
   Rb: 12 O at 2.78–3.69 Å
   Nd: 7 O at 2.21–2.54 Å
   Mg: 4 O at 1.89–1.98 Å
   W: 6 O at 1.78–2.23 Å
   O: 1 to 2 W at 1.78–2.23 Å, 0 to 2 Nd at 2.21–2.54 Å, 1 to 2 Rb at 2.78–3.69 Å, 0 to 1 Mg at 1.89–1.98 Å
d) P1, 340.2 Å³ per formula unit, energy above the lowest 0.0 kcal/mol; a = 7.414 Å, b = 7.429 Å, c = 8.082 Å, α = 63.0 °, β = 87.7 °, γ = 61.7 °
   Rb: 13 O at 2.69–3.76 Å
   Nd: 7 O at 2.31–2.60 Å
   Mg: 4 O at 1.94–2.03 Å
   W: 6 O at 1.78–2.16 Å
   O: 1 to 2 W at 1.78–2.16 Å, 0 to 2 Nd at 2.31–2.60 Å, 1 to 3 Rb at 2.69–3.76 Å, 0 to 1 Mg at 1.94–2.03 Å

* * *

## Median bond lengths in relaxed crystals

| bond | neighbours | average length, median (Å) | average length, middle 80% (Å) | crystals | example |
| --- | --- | --- | --- | --- | --- |
| Nd–S | 6 | 2.82 | 2.80–2.84 | 21 | LiNdS2 |
| Nd–S | 7 | 2.88 | 2.84–2.92 | 14 | Nd3InS6 |
| Nd–S | 8 | 2.94 | 2.89–2.98 | 73 | NdTm3S6 |
| Nd–S | 9 | 2.98 | 2.88–3.02 | 6 | Nd6Si4S17 |